Relaxed crystal structure (computed, machine-learned potential, ±0.03 eV/atom)

BaY4Cl14
Space group P2_12_12_1 (No. 19), 76 atoms in the conventional cell
Cell: a = 6.553 Å, b = 8.941 Å, c = 38.017 Å
Ba ×4; neighbours 7 Cl at 2.98–3.59 Å
Y ×4; neighbours 6 Cl at 2.56–2.68 Å
Y ×4; neighbours 6 Cl at 2.60–2.67 Å
Y ×4; neighbours 6 Cl at 2.56–2.73 Å
Y ×4; neighbours 6 Cl at 2.59–2.73 Å
Cl ×4; neighbours 2 Y at 2.62–2.68 Å
Cl ×4; neighbours 2 Y at 2.64 Å
Cl ×4; neighbours 1 Y at 2.62 Å, 2 Ba at 3.18–3.59 Å
Cl ×4; neighbours 2 Y at 2.63 Å
Cl ×4; neighbours 2 Y at 2.63 Å
Cl ×4; neighbours 2 Y at 2.59–2.64 Å
Cl ×4; neighbours 2 Y at 2.60–2.64 Å
Cl ×4; neighbours 2 Y at 2.63–2.67 Å
Cl ×4; neighbours 1 Y at 2.64 Å, 2 Ba at 3.03–3.16 Å
Cl ×4; neighbours 1 Y at 2.56 Å, 1 Ba at 3.03 Å
Cl ×4; neighbours 2 Y at 2.73 Å, 1 Ba at 3.35 Å
Cl ×4; neighbours 2 Y at 2.64–2.67 Å
Cl ×4; neighbours 2 Y at 2.64 Å
Cl ×4; neighbours 1 Y at 2.56 Å, 1 Ba at 2.98 Å
Volume 556.8 Å³ per formula unit, formation energy -2.626 eV/atom